# Crystal structures (computed, machine-learned potential, ±0.05 eV/atom)

Li2MnP2O7
Space group P2_12_12_1 (No. 19), 48 atoms in the conventional cell
Cell: a = 4.860 Å, b = 8.826 Å, c = 12.600 Å
Li ×4 at 0.6504 0.6563 0.4824; neighbours 4 O at 1.93–2.09 Å
Li ×4 at 0.1382 0.8447 0.0143; neighbours 4 O at 1.90–2.02 Å
Mn ×4 at 0.8511 0.2426 0.2291; neighbours 5 O at 2.04–2.21 Å
P ×4 at 0.6732 0.9383 0.3687; neighbours 4 O at 1.49–1.65 Å
P ×4 at 0.1601 0.5743 0.8582; neighbours 4 O at 1.49–1.65 Å
O ×4 at 0.5204 0.8856 0.2578; neighbours 2 P at 1.65 Å, 1 Mn at 2.21 Å
O ×4 at 0.4927 0.3309 0.4367; neighbours 1 P at 1.49 Å, 2 Li at 1.90–1.94 Å
O ×4 at 0.0586 0.0481 0.9466; neighbours 1 P at 1.50 Å, 2 Li at 1.93–2.02 Å
O ×4 at 0.3690 0.6935 0.6052; neighbours 1 P at 1.54 Å, 2 Li at 2.03–2.09 Å, 1 Mn at 2.15 Å
O ×4 at 0.6181 0.0950 0.1266; neighbours 1 P at 1.52 Å, 1 Li at 1.97 Å, 1 Mn at 2.16 Å
O ×4 at 0.9596 0.8822 0.1547; neighbours 1 P at 1.51 Å, 1 Li at 2.00 Å, 1 Mn at 2.12 Å
O ×4 at 0.3280 0.4204 0.6569; neighbours 1 P at 1.49 Å, 1 Mn at 2.04 Å
Volume 135.1 Å³ per formula unit, formation energy -2.563 eV/atom

---

Mn2F7
Space group P-1 (No. 2), 18 atoms in the conventional cell
Cell: a = 5.166 Å, b = 6.034 Å, c = 8.431 Å, α = 72.44 °, β = 76.61 °, γ = 84.23 °
Mn ×2 at 0.2840 0.0427 0.1716; neighbours 6 F at 1.70–2.10 Å
Mn ×2 at 0.7788 0.7949 0.3111; neighbours 6 F at 1.70–1.98 Å
F ×2 at 0.3873 0.3157 0.1374; neighbours 1 Mn at 1.70 Å
F ×2 at 0.6676 0.9133 0.0907; neighbours 3 Mn at 1.98–2.10 Å
F ×2 at 0.9141 0.0999 0.2539; neighbours 2 Mn at 1.91 Å
F ×2 at 0.1313 0.7513 0.2027; neighbours 2 Mn at 1.87–1.92 Å
F ×2 at 0.6906 0.5237 0.3266; neighbours 1 Mn at 1.70 Å
F ×2 at 0.1423 0.2733 0.4941; neighbours 1 Mn at 1.70 Å
F ×2 at 0.4429 0.8955 0.3811; neighbours 2 Mn at 1.80–2.04 Å
Volume 121.8 Å³ per formula unit, formation energy -2.397 eV/atom

---

Ho2RhPd
Space group Fm-3m (No. 225), 16 atoms in the conventional cell
Cell: a = 6.817 Å
Ho ×8 at 0.7500 0.7500 0.2500; neighbours 4 Rh at 2.95 Å, 4 Pd at 2.95 Å, 6 Ho at 3.41 Å
Pd ×4 at 0.0000 0.5000 0.0000; neighbours 8 Ho at 2.95 Å, 6 Rh at 3.41 Å
Rh ×4 at 0.0000 0.0000 0.0000; neighbours 8 Ho at 2.95 Å, 6 Pd at 3.41 Å
Volume 79.2 Å³ per formula unit, formation energy -0.916 eV/atom
Same arrangement of atoms: Ti2MnOs, MgCo2Si, Tm2IrCu, ScTaFe2